ScAlCO polymorphs (calculated, from a machine-learned potential, ±3 kJ/mol)

A) P6_3mc, 46.0 Å³ per formula unit, energy above the lowest 0.0 kJ/mol
   Sc: 3 O at 2.16 Å, 3 C at 2.34 Å
   Al: 1 O at 1.79 Å, 3 C at 2.03 Å
   C: 3 Al at 2.03 Å, 3 Sc at 2.34 Å
   O: 1 Al at 1.79 Å, 3 Sc at 2.16 Å

B) R-3m, 46.0 Å³ per formula unit, energy above the lowest 2.8 kJ/mol
   Sc: 6 C at 2.38 Å, 6 Al at 2.87 Å, 6 Sc at 3.26 Å
   Sc: 6 O at 2.13 Å
   Al: 1 O at 1.84 Å, 3 C at 2.01 Å, 3 Sc at 2.87 Å
   C: 3 Al at 2.01 Å, 3 Sc at 2.38 Å
   O: 1 Al at 1.84 Å, 3 Sc at 2.13 Å

---

ScAu3 polymorphs

A) P6_3/mmc, 69.6 Å³ per formula unit, energy above the lowest 0.0 kJ/mol; a = 5.827 Å, c = 4.732 Å
   Sc (0.333, 0.667, 0.750): 12 Au at 2.90 Å, 6 Sc at 4.11 Å
   Au (0.166, 0.333, 0.250): 8 Au at 2.90–2.92 Å, 4 Sc at 2.90 Å

B) Fm-3m, 69.9 Å³ per formula unit, energy above the lowest 3.5 kJ/mol; a = 6.540 Å
   Sc (0.500, 0.000, 0.500): 14 Au at 2.83–3.27 Å
   Au (0.250, 0.750, 0.750): 10 Au at 2.83–3.27 Å, 4 Sc at 2.83 Å
   Au (0.000, 0.000, 0.500): 8 Au at 2.83 Å, 6 Sc at 3.27 Å

---

ScAuGe polymorphs (±7 meV/atom)

A) P6_3mc, 54.4 Å³ per formula unit, relative energy 0 meV/atom
   Sc: 6 Au at 2.82–3.22 Å, 6 Ge at 2.84–3.20 Å, 2 Sc at 3.40 Å
   Ge: 4 Au at 2.57–2.74 Å, 6 Sc at 2.84–3.20 Å
   Au: 4 Ge at 2.57–2.74 Å, 6 Sc at 2.82–3.22 Å

B) F-43m, 59.2 Å³ per formula unit, relative energy 47 meV/atom
   Sc: 4 Au at 2.68 Å, 6 Ge at 3.09 Å
   Ge: 4 Au at 2.68 Å, 6 Sc at 3.09 Å
   Au: 4 Ge at 2.68 Å, 4 Sc at 2.68 Å

---

ScAuSn polymorphs (±0.5 kcal/mol)

1) P6_3mc, 61.9 Å³ per formula unit, relative energy 4.8 kcal/mol; a = 4.500 Å, c = 7.057 Å
   Sc (0.000, 0.000, 0.473): 6 Au at 2.86–3.50 Å, 6 Sn at 3.04–3.24 Å, 2 Sc at 3.53 Å
   Sn (0.333, 0.667, 0.698): 4 Au at 2.70–2.78 Å, 6 Sc at 3.04–3.24 Å
   Au (0.333, 0.667, 0.304): 4 Sn at 2.70–2.78 Å, 6 Sc at 2.86–3.50 Å
2) F-43m, 65.5 Å³ per formula unit, relative energy 0.0 kcal/mol; a = 6.399 Å
   Sc (0.750, 0.250, 0.750): 4 Au at 2.77 Å, 6 Sn at 3.20 Å
   Sn (0.750, 0.250, 0.250): 4 Au at 2.77 Å, 6 Sc at 3.20 Å
   Au (0.500, 0.500, 0.500): 4 Sn at 2.77 Å, 4 Sc at 2.77 Å